# Crystal structures (computed, from a machine-learned potential, ±0.7 kcal/mol per atom)

BaCeEuWO6
Space group P1 (No. 1), 40 atoms in the conventional cell
Cell: a = 8.379 Å, b = 8.423 Å, c = 8.524 Å, α = 90.30 °, β = 90.71 °, γ = 90.13 °
Ba ×1; neighbours 12 O at 2.73–3.63 Å
Ba ×1; neighbours 12 O at 2.72–3.44 Å
Ba ×1; neighbours 12 O at 2.66–3.59 Å
Ba ×1; neighbours 12 O at 2.63–3.50 Å
Ce ×1; neighbours 6 O at 2.30–2.38 Å
Ce ×1; neighbours 6 O at 2.28–2.39 Å
Ce ×1; neighbours 6 O at 2.29–2.39 Å
Ce ×1; neighbours 6 O at 2.31–2.41 Å
Eu ×1; neighbours 7 O at 2.53–3.29 Å
Eu ×1; neighbours 8 O at 2.49–3.14 Å
Eu ×1; neighbours 6 O at 2.54–2.70 Å
Eu ×1; neighbours 10 O at 2.59–3.28 Å
W ×1; neighbours 6 O at 1.93–2.02 Å
W ×1; neighbours 6 O at 1.95–2.00 Å
W ×1; neighbours 6 O at 1.92–2.03 Å
W ×1; neighbours 6 O at 1.93–2.02 Å
O ×1; neighbours 1 W at 2.01 Å, 1 Ce at 2.33 Å, 2 Ba at 2.63–3.00 Å, 1 Eu at 2.74 Å
O ×1; neighbours 1 W at 2.00 Å, 1 Ce at 2.33 Å, 1 Eu at 2.73 Å, 2 Ba at 2.73–3.03 Å
O ×1; neighbours 1 W at 2.01 Å, 1 Ce at 2.32 Å, 2 Ba at 2.63–3.05 Å, 1 Eu at 2.70 Å
O ×1; neighbours 1 W at 1.99 Å, 1 Ce at 2.31 Å, 1 Eu at 2.77 Å, 2 Ba at 2.78–3.09 Å
O ×1; neighbours 1 W at 2.01 Å, 1 Ce at 2.32 Å, 1 Eu at 2.54 Å, 3 Ba at 2.91–3.42 Å
O ×1; neighbours 1 W at 2.02 Å, 1 Ce at 2.36 Å, 1 Eu at 2.56 Å, 3 Ba at 2.88–3.50 Å
O ×1; neighbours 1 W at 1.96 Å, 1 Ce at 2.41 Å, 1 Eu at 2.59 Å, 3 Ba at 2.95–3.49 Å
O ×1; neighbours 1 W at 1.95 Å, 1 Ce at 2.38 Å, 1 Eu at 2.60 Å, 3 Ba at 2.91–3.34 Å
O ×1; neighbours 1 W at 1.93 Å, 1 Ce at 2.35 Å, 2 Eu at 2.62–3.14 Å, 1 Ba at 2.90 Å
O ×1; neighbours 1 W at 2.00 Å, 1 Ce at 2.31 Å, 2 Eu at 2.59–3.03 Å, 1 Ba at 2.94 Å
O ×1; neighbours 1 W at 1.93 Å, 1 Ce at 2.35 Å, 2 Eu at 2.53–2.68 Å, 1 Ba at 3.60 Å
O ×1; neighbours 1 W at 1.98 Å, 1 Ce at 2.30 Å, 2 Eu at 2.49–2.62 Å, 1 Ba at 3.63 Å
O ×1; neighbours 1 W at 2.02 Å, 1 Ce at 2.35 Å, 2 Eu at 2.53–2.70 Å, 2 Ba at 3.06–3.59 Å
O ×1; neighbours 1 W at 1.99 Å, 1 Ce at 2.32 Å, 2 Ba at 2.72–2.93 Å, 1 Eu at 2.89 Å
O ×1; neighbours 1 W at 2.03 Å, 1 Ce at 2.34 Å, 2 Eu at 2.53–2.66 Å, 2 Ba at 3.08–3.56 Å
O ×1; neighbours 1 W at 1.99 Å, 1 Ce at 2.31 Å, 2 Ba at 2.76–2.91 Å, 1 Eu at 2.91 Å
O ×1; neighbours 1 W at 1.99 Å, 1 Ce at 2.29 Å, 2 Eu at 2.53–3.08 Å, 1 Ba at 2.96 Å
O ×1; neighbours 1 W at 2.00 Å, 1 Ce at 2.28 Å, 2 Eu at 2.54–3.22 Å, 1 Ba at 2.86 Å
O ×1; neighbours 1 W at 1.95 Å, 1 Ce at 2.34 Å, 2 Eu at 2.55–2.99 Å, 1 Ba at 2.99 Å
O ×1; neighbours 1 W at 1.92 Å, 1 Ce at 2.35 Å, 2 Eu at 2.58–3.28 Å, 1 Ba at 2.87 Å
O ×1; neighbours 1 W at 1.93 Å, 1 Ce at 2.39 Å, 3 Ba at 2.71–3.11 Å, 1 Eu at 3.29 Å
O ×1; neighbours 1 W at 2.01 Å, 1 Ce at 2.32 Å, 3 Ba at 2.66–3.06 Å
O ×1; neighbours 1 W at 1.93 Å, 1 Ce at 2.39 Å, 3 Ba at 2.66–3.40 Å
O ×1; neighbours 1 W at 1.99 Å, 1 Ce at 2.33 Å, 3 Ba at 2.63–3.44 Å
Volume 150.4 Å³ per formula unit, formation energy -699 kcal/mol

---

Cs2CuGaCl6
Space group Fm-3m (No. 225), 40 atoms in the conventional cell
Cell: a = 9.932 Å
Cs ×8; neighbours 12 Cl at 3.51 Å
Ga ×4; neighbours 6 Cl at 2.38 Å
Cu ×4; neighbours 6 Cl at 2.58 Å
Cl ×24; neighbours 1 Ga at 2.38 Å, 1 Cu at 2.58 Å, 4 Cs at 3.51 Å
Volume 244.9 Å³ per formula unit, formation energy -380 kcal/mol

---

SbO4
Space group P1 (No. 1), 20 atoms in the conventional cell
Cell: a = 6.760 Å, b = 7.166 Å, c = 7.210 Å, α = 112.58 °, β = 117.02 °, γ = 95.09 °
Sb ×1; neighbours 6 O at 1.90–2.14 Å
Sb ×1; neighbours 6 O at 1.92–2.12 Å
Sb ×1; neighbours 6 O at 1.90–2.26 Å
Sb ×1; neighbours 6 O at 1.89–2.20 Å
O ×1; neighbours 2 Sb at 1.90–1.94 Å
O ×1; neighbours 3 Sb at 2.03–2.18 Å
O ×1; neighbours 2 Sb at 2.10–2.12 Å
O ×1; neighbours 1 O at 1.38 Å, 2 Sb at 2.04–2.26 Å
O ×1; neighbours 2 Sb at 1.93–1.96 Å
O ×1; neighbours 2 Sb at 1.90–1.94 Å
O ×1; neighbours 2 Sb at 1.91–1.98 Å
O ×1; neighbours 2 Sb at 1.89–1.93 Å
O ×1; neighbours 2 Sb at 1.90–1.92 Å
O ×1; neighbours 1 O at 1.27 Å, 1 Sb at 2.20 Å
O ×1; neighbours 2 Sb at 1.92–1.99 Å
O ×1; neighbours 2 Sb at 1.90–1.99 Å
O ×1; neighbours 1 O at 1.21 Å
O ×1; neighbours 2 O at 1.27–1.47 Å
O ×1; neighbours 1 O at 1.21 Å
O ×1; neighbours 2 O at 1.38–1.47 Å
Volume 68.0 Å³ per formula unit, formation energy -82 kcal/mol